# Relaxed crystal structures (calculated, from a machine-learned potential, ±0.03 eV/atom)

Ba3MgNb2O9
Space group P-3m1 (No. 164), 15 atoms in the conventional cell
Cell: a = 5.751 Å, c = 7.058 Å
Ba ×1 at 0.0000 0.0000 0.0000; neighbours 12 O at 2.86 Å
Ba ×2 at 0.3333 0.6667 0.6675; neighbours 12 O at 2.87–2.90 Å
Mg ×1 at 0.0000 0.0000 0.5000; neighbours 6 O at 2.11 Å
Nb ×2 at 0.3333 0.6667 0.1792; neighbours 6 O at 1.92–2.09 Å
O ×6 at 0.8285 0.1715 0.6743; neighbours 1 Nb at 1.92 Å, 1 Mg at 2.11 Å, 4 Ba at 2.86–2.90 Å
O ×3 at 0.5000 0.0000 0.0000; neighbours 2 Nb at 2.09 Å, 4 Ba at 2.87 Å
Volume 202.2 Å³ per formula unit, formation energy -3.268 eV/atom

Li7Co5O12
Space group P-1 (No. 2), 24 atoms in the conventional cell
Cell: a = 2.799 Å, b = 7.928 Å, c = 9.381 Å, α = 65.70 °, β = 89.87 °, γ = 89.91 °
Li ×2 at 0.0029 0.8172 0.3370; neighbours 6 O at 2.02–2.19 Å
Li ×2 at 0.4929 0.3345 0.8313; neighbours 6 O at 1.96–2.13 Å
Li ×1 at 0.0000 0.5000 0.0000; neighbours 6 O at 2.06–2.10 Å
Li ×1 at 0.5000 0.0000 0.5000; neighbours 6 O at 1.98–2.10 Å
Li ×1 at 0.5000 0.5000 0.5000; neighbours 6 O at 2.00–2.04 Å
Co ×2 at 0.0061 0.6616 0.6644; neighbours 6 O at 1.78–1.95 Å
Co ×2 at 0.4982 0.1647 0.1687; neighbours 6 O at 1.90 Å
Co ×1 at 0.0000 0.0000 0.0000; neighbours 6 O at 1.91 Å
O ×2 at 0.4977 0.7426 0.5183; neighbours 2 Co at 1.86–1.90 Å, 4 Li at 1.98–2.10 Å
O ×2 at 0.9988 0.2318 0.0173; neighbours 3 Co at 1.91 Å, 3 Li at 2.06–2.13 Å
O ×2 at 0.0038 0.5663 0.3286; neighbours 1 Co at 1.78 Å, 5 Li at 1.96–2.04 Å
O ×2 at 0.5007 0.0673 0.8474; neighbours 3 Co at 1.91 Å, 3 Li at 2.06–2.13 Å
O ×2 at 0.4934 0.3979 0.1816; neighbours 3 Co at 1.90–1.93 Å, 3 Li at 2.08–2.10 Å
O ×2 at 0.0030 0.8989 0.6808; neighbours 3 Co at 1.90–1.95 Å, 3 Li at 2.08–2.19 Å
Volume 189.8 Å³ per formula unit, formation energy -1.724 eV/atom

Sr3Cu3Pb3ClO8
Space group Pm (No. 6), 18 atoms in the conventional cell
Cell: a = 3.854 Å, b = 3.818 Å, c = 19.481 Å, β = 90.75 °
Sr ×1 at 0.5177 0.5000 0.2800; neighbours 9 O at 2.49–2.86 Å
Sr ×1 at 0.4828 0.5000 0.7279; neighbours 9 O at 2.65–2.77 Å
Sr ×1 at 0.4960 0.5000 0.9031; neighbours 4 O at 2.45 Å, 4 Cl at 3.15 Å
Cu ×1 at 0.0099 0.0000 0.1854; neighbours 5 O at 1.93–2.25 Å
Cu ×1 at 0.9902 0.0000 0.8169; neighbours 5 O at 1.92–2.29 Å
Cu ×1 at 0.5002 0.5000 0.5006; neighbours 2 O at 1.85–1.87 Å
Pb ×1 at 0.9947 0.0000 0.4122; neighbours 5 O at 2.17–3.04 Å
Pb ×1 at 0.0045 0.0000 0.5918; neighbours 5 O at 2.10–3.03 Å
Pb ×1 at 0.5042 0.5000 0.1015; neighbours 4 O at 2.36 Å, 2 Cl at 3.52 Å
Cl ×1 at 0.0001 0.0000 0.9855; neighbours 4 Sr at 3.15 Å, 2 Pb at 3.52 Å
O ×1 at 0.0088 0.5000 0.1719; neighbours 2 Cu at 1.93 Å, 2 Pb at 2.36 Å, 2 Sr at 2.85 Å
O ×1 at 0.4908 0.0000 0.8245; neighbours 2 Cu at 1.93 Å, 4 Sr at 2.45–2.68 Å
O ×1 at 0.9910 0.5000 0.8255; neighbours 2 Cu at 1.92 Å, 4 Sr at 2.45–2.71 Å
O ×1 at 0.5090 0.0000 0.1732; neighbours 2 Cu at 1.94 Å, 2 Pb at 2.36 Å, 2 Sr at 2.82 Å
O ×1 at 0.0192 0.0000 0.3008; neighbours 1 Pb at 2.17 Å, 1 Cu at 2.25 Å, 4 Sr at 2.74 Å
O ×1 at 0.9816 0.0000 0.6993; neighbours 1 Pb at 2.10 Å, 1 Cu at 2.29 Å, 4 Sr at 2.77 Å
O ×1 at 0.6060 0.5000 0.4070; neighbours 1 Cu at 1.87 Å, 4 Pb at 2.43–3.04 Å, 1 Sr at 2.49 Å
O ×1 at 0.3932 0.5000 0.5930; neighbours 1 Cu at 1.85 Å, 4 Pb at 2.43–3.03 Å, 1 Sr at 2.65 Å
Volume 286.7 Å³ per formula unit, formation energy -1.723 eV/atom

ZnInGaO4
Space group R3m (No. 160), 21 atoms in the conventional cell
Cell: a = 3.294 Å, c = 25.701 Å
Zn ×3 at 0.0000 0.0000 0.2190; neighbours 4 O at 1.97–1.99 Å
In ×3 at 0.0000 0.0000 0.0032; neighbours 6 O at 2.17 Å
Ga ×3 at 0.6667 0.3333 0.1203; neighbours 5 O at 1.90–1.96 Å
O ×3 at 0.0000 0.0000 0.2956; neighbours 1 Zn at 1.97 Å, 3 In at 2.17 Å
O ×3 at 0.6667 0.3333 0.0445; neighbours 1 Ga at 1.95 Å, 3 In at 2.18 Å
O ×3 at 0.0000 0.0000 0.1207; neighbours 3 Ga at 1.90 Å
O ×3 at 0.6667 0.3333 0.1967; neighbours 1 Ga at 1.96 Å, 3 Zn at 1.99 Å
Volume 80.5 Å³ per formula unit, formation energy -2.028 eV/atom

---

# Relaxed crystal structures (±0.05 eV per atom)

GdSBr
Space group P2_1/c (No. 14), 12 atoms in the conventional cell
Cell: a = 6.772 Å, b = 6.897 Å, c = 6.770 Å, β = 99.41 °
Gd ×4 at 0.1804 0.0380 0.2916; neighbours 4 S at 2.74–2.75 Å, 3 Br at 2.94–3.07 Å
S ×4 at 0.9416 0.2611 0.4920; neighbours 4 Gd at 2.74–2.75 Å
Br ×4 at 0.4162 0.3823 0.2106; neighbours 3 Gd at 2.94–3.07 Å
Volume 78.0 Å³ per formula unit, formation energy -6.82 eV per formula unit

FeH12C8N2S2O2
Space group P-1 (No. 2), 27 atoms in the conventional cell
Cell: a = 5.707 Å, b = 7.639 Å, c = 7.700 Å, α = 110.05 °, β = 98.86 °, γ = 97.64 °
Fe ×1 at 0.5000 0.5000 0.5000; neighbours 2 N at 2.09 Å, 2 O at 2.15 Å, 2 S at 2.57 Å
H ×2 at 0.0987 0.7394 0.4085; neighbours 1 C at 1.08 Å
H ×2 at 0.1277 0.9438 0.3426; neighbours 1 C at 1.09 Å
H ×2 at 0.0446 0.7154 0.1664; neighbours 1 C at 1.09 Å
H ×2 at 0.7057 0.8789 0.1820; neighbours 1 C at 1.09 Å
H ×2 at 0.4093 0.8369 0.0417; neighbours 1 C at 1.09 Å
H ×2 at 0.5116 0.0453 0.2438; neighbours 1 C at 1.09 Å
C ×2 at 0.1550 0.7978 0.3081; neighbours 3 H at 1.08 Å, 1 C at 1.49 Å
C ×2 at 0.4144 0.7961 0.3006; neighbours 1 O at 1.23 Å, 2 C at 1.49 Å
C ×2 at 0.5201 0.8949 0.1852; neighbours 3 H at 1.09 Å, 1 C at 1.49 Å
C ×2 at 0.9204 0.3474 0.2868; neighbours 1 N at 1.17 Å, 1 S at 1.64 Å
S ×2 at 0.1646 0.2931 0.2103; neighbours 1 C at 1.64 Å, 1 Fe at 2.57 Å
N ×2 at 0.7466 0.3856 0.3419; neighbours 1 C at 1.17 Å, 1 Fe at 2.09 Å
O ×2 at 0.5406 0.7193 0.3847; neighbours 1 C at 1.23 Å, 1 Fe at 2.15 Å
Volume 305.3 Å³ per formula unit, formation energy -6.38 eV per formula unit